Relaxed crystal structures (calculated, machine-learned potential, ±1.2 kcal/mol per atom)

### CdPr2Se4
Space group I-42d (No. 122), 28 atoms in the conventional cell
Cell: a = 8.670 Å, c = 9.149 Å
Pr ×8 at 0.1311 0.7500 0.1250; neighbours 8 Se at 2.89–3.27 Å
Cd ×4 at 0.5000 0.5000 0.0000; neighbours 4 Se at 2.78 Å
Se ×16 at 0.4301 0.6930 0.3092; neighbours 1 Cd at 2.78 Å, 4 Pr at 2.89–3.27 Å
Volume 171.9 Å³ per formula unit, formation energy -277 kcal/mol
Same arrangement of atoms: MgCe2S4, MgGd2S4, MgPr2Se4, MgPm2Se4

---

### Cs2AgNdBr6
Space group Fm-3m (No. 225), 40 atoms in the conventional cell
Cell: a = 11.265 Å
Cs ×8 at 0.2500 0.7500 0.7500; neighbours 12 Br at 3.98 Å
Nd ×4 at 0.0000 0.0000 0.0000; neighbours 6 Br at 2.83 Å
Ag ×4 at 0.0000 0.5000 0.0000; neighbours 6 Br at 2.80 Å
Br ×24 at 0.7488 0.5000 0.5000; neighbours 1 Ag at 2.80 Å, 1 Nd at 2.83 Å, 4 Cs at 3.98 Å
Volume 357.4 Å³ per formula unit, formation energy -421 kcal/mol
Same arrangement of atoms: Cs2NaNdCl6, Cs2YInCl6, Cs2CaSnCl6, CoEu2WO6

---

### Os3C10Br2O10
Space group Cc (No. 9), 100 atoms in the conventional cell
Cell: a = 16.678 Å, b = 7.723 Å, c = 14.237 Å, β = 105.41 °
Os ×4 at 0.5055 0.2684 0.0017; neighbours 4 C at 1.92–1.96 Å
Os ×4 at 0.6010 0.7605 0.3598; neighbours 1 O at 1.84 Å, 2 C at 1.90 Å, 2 Br at 2.59 Å
Os ×4 at 0.9044 0.6549 0.8120; neighbours 3 C at 1.88–1.93 Å, 2 Br at 2.60 Å
C ×4 at 0.5348 0.0267 0.0370; neighbours 1 O at 1.14 Å, 1 Os at 1.96 Å
C ×4 at 0.8579 0.5136 0.3776; neighbours 1 O at 1.14 Å, 1 Os at 1.88 Å
C ×4 at 0.8274 0.8190 0.8338; neighbours 1 O at 1.14 Å, 1 Os at 1.89 Å
C ×4 at 0.9781 0.0011 0.9514; neighbours 1 O at 1.14 Å, 1 Os at 1.94 Å
C ×4 at 0.6790 0.1271 0.9640; neighbours 1 O at 1.14 Å, 1 Os at 1.90 Å
C ×4 at 0.5927 0.3474 0.1103; neighbours 1 O at 1.40 Å, 1 C at 1.45 Å, 1 Os at 1.92 Å
C ×4 at 0.9095 0.7639 0.0535; neighbours 1 O at 1.14 Å, 1 Os at 1.93 Å
C ×4 at 0.6410 0.5401 0.4119; neighbours 1 O at 1.14 Å, 1 Os at 1.90 Å
C ×4 at 0.6585 0.3622 0.1998; neighbours 1 O at 1.34 Å, 1 C at 1.45 Å
C ×4 at 0.8374 0.5976 0.6828; neighbours 1 O at 1.14 Å, 1 Os at 1.93 Å
Br ×4 at 0.5257 0.0469 0.2958; neighbours 2 Os at 2.59–2.61 Å
Br ×4 at 0.9798 0.1194 0.2295; neighbours 2 Os at 2.59 Å
O ×4 at 0.6644 0.4077 0.4428; neighbours 1 C at 1.14 Å
O ×4 at 0.7951 0.5755 0.6065; neighbours 1 C at 1.14 Å
O ×4 at 0.6304 0.4957 0.6473; neighbours 2 C at 1.34–1.40 Å
O ×4 at 0.9599 0.8635 0.4212; neighbours 1 C at 1.14 Å
O ×4 at 0.6661 0.7777 0.2742; neighbours 1 Os at 1.84 Å
O ×4 at 0.8280 0.6140 0.4167; neighbours 1 C at 1.14 Å
O ×4 at 0.7812 0.0817 0.3479; neighbours 1 C at 1.14 Å
O ×4 at 0.5526 0.8869 0.0580; neighbours 1 C at 1.14 Å
O ×4 at 0.7264 0.9390 0.5263; neighbours 1 C at 1.14 Å
O ×4 at 0.8554 0.7687 0.0885; neighbours 1 C at 1.14 Å
Volume 442.0 Å³ per formula unit, formation energy -221 kcal/mol

---

### CdH4CN2Cl2O
Space group P-1 (No. 2), 22 atoms in the conventional cell
Cell: a = 3.740 Å, b = 8.090 Å, c = 9.805 Å, α = 75.59 °, β = 84.07 °, γ = 82.90 °
Cd ×2 at 0.2516 0.6193 0.8188; neighbours 1 O at 2.23 Å, 5 Cl at 2.55–2.76 Å
H ×2 at 0.8778 0.9662 0.8721; neighbours 1 N at 1.01 Å
H ×2 at 0.8902 0.1845 0.8039; neighbours 1 N at 1.01 Å
H ×2 at 0.1783 0.2842 0.5877; neighbours 1 N at 1.01 Å
H ×2 at 0.4233 0.1438 0.4965; neighbours 1 N at 1.01 Å
C ×2 at 0.1873 0.0309 0.6882; neighbours 1 O at 1.27 Å, 2 N at 1.33 Å
N ×2 at 0.9925 0.0633 0.8034; neighbours 2 H at 1.01 Å, 1 C at 1.34 Å
N ×2 at 0.2843 0.1640 0.5862; neighbours 2 H at 1.01 Å, 1 C at 1.33 Å
Cl ×2 at 0.6907 0.6937 0.9871; neighbours 3 Cd at 2.64–2.76 Å
Cl ×2 at 0.8201 0.5052 0.6872; neighbours 2 Cd at 2.55 Å
O ×2 at 0.2887 0.8795 0.6770; neighbours 1 C at 1.27 Å, 1 Cd at 2.23 Å
Volume 142.2 Å³ per formula unit, formation energy -195 kcal/mol

---

### BNH6
Space group Pnma (No. 62), 32 atoms in the conventional cell
Cell: a = 8.926 Å, b = 5.658 Å, c = 4.858 Å
B ×4 at 0.9266 0.2500 0.7046; neighbours 3 H at 1.21 Å, 1 N at 1.59 Å
H ×4 at 0.0632 0.2500 0.7009; neighbours 1 B at 1.22 Å
H ×8 at 0.1203 0.5730 0.1846; neighbours 1 B at 1.21 Å
H ×4 at 0.7566 0.2500 0.3801; neighbours 1 N at 1.02 Å
H ×8 at 0.0929 0.8951 0.7108; neighbours 1 N at 1.02 Å
N ×4 at 0.8702 0.2500 0.3936; neighbours 3 H at 1.02 Å, 1 B at 1.59 Å
Volume 61.3 Å³ per formula unit, formation energy -51 kcal/mol

---

### NaTi2Sn2P5SO24
Space group P1 (No. 1), 105 atoms in the conventional cell
Cell: a = 8.436 Å, b = 8.439 Å, c = 22.108 Å, α = 90.02 °, β = 90.11 °, γ = 119.89 °
Na: neighbours 6 O at 2.38–2.68 Å
Ti: neighbours 6 O at 1.84–2.10 Å
Sn: neighbours 6 O at 1.97–2.13 Å
P: neighbours 4 O at 1.50–1.55 Å
S: neighbours 4 O at 1.46–1.48 Å
O: neighbours 0 to 1 P at 1.50–1.55 Å, 0 to 1 Sn at 1.97–2.13 Å, 0 to 1 Ti at 1.84–2.10 Å, 0 to 1 S at 1.46–1.48 Å, 0 to 1 Na at 2.38–2.68 Å
Volume 454.8 Å³ per formula unit, formation energy -1995 kcal/mol

---

### Eu
Space group Cmcm (No. 63), 4 atoms in the conventional cell
Cell: a = 4.077 Å, b = 7.061 Å, c = 6.622 Å
Eu ×4 at 0.0000 0.3330 0.2500; neighbours 12 Eu at 4.06–4.08 Å
Volume 47.7 Å³ per formula unit, formation energy 0 kcal/mol

---

### LiFe2P2O8
Space group Pc (No. 7), 26 atoms in the conventional cell
Cell: a = 5.067 Å, b = 6.932 Å, c = 9.807 Å, β = 93.53 °
Li ×2 at 0.7318 0.7606 0.5941; neighbours 4 O at 1.96–2.13 Å
Fe ×2 at 0.2375 0.7553 0.8249; neighbours 4 O at 1.83–1.92 Å
Fe ×2 at 0.7653 0.2332 0.6969; neighbours 4 O at 1.96–2.03 Å
P ×2 at 0.7496 0.5195 0.9183; neighbours 4 O at 1.52–1.55 Å
P ×2 at 0.2495 0.0205 0.5924; neighbours 4 O at 1.51–1.57 Å
O ×2 at 0.1980 0.9715 0.9364; neighbours 1 P at 1.54 Å, 1 Fe at 1.87 Å
O ×2 at 0.0382 0.5545 0.8838; neighbours 1 P at 1.54 Å, 1 Fe at 1.83 Å
O ×2 at 0.5862 0.6675 0.8301; neighbours 1 P at 1.55 Å, 1 Fe at 1.87 Å
O ×2 at 0.6811 0.3104 0.8831; neighbours 1 P at 1.53 Å, 1 Fe at 1.97 Å, 1 Li at 2.13 Å
O ×2 at 0.1147 0.8334 0.6447; neighbours 1 P at 1.57 Å, 1 Fe at 1.92 Å, 1 Li at 2.04 Å
O ×2 at 0.1374 0.1961 0.6591; neighbours 1 P at 1.51 Å, 1 Fe at 1.96 Å
O ×2 at 0.5470 0.0019 0.6311; neighbours 1 P at 1.54 Å, 1 Li at 1.96 Å, 1 Fe at 2.03 Å
O ×2 at 0.7092 0.4586 0.5698; neighbours 1 P at 1.52 Å, 1 Fe at 2.01 Å, 1 Li at 2.11 Å
Volume 171.9 Å³ per formula unit, formation energy -670 kcal/mol

---

Li4CrGa3O8
Space group P1 (No. 1), 16 atoms in the conventional cell
Cell: a = 4.920 Å, b = 5.454 Å, c = 6.383 Å, α = 91.92 °, β = 90.24 °, γ = 90.04 °
Li ×1; neighbours 4 O at 1.97 Å
Li ×1; neighbours 4 O at 1.91–2.00 Å
Li ×1; neighbours 4 O at 1.96–2.04 Å
Li ×1; neighbours 4 O at 1.95–1.98 Å
Cr ×1; neighbours 4 O at 1.87–1.90 Å
Ga ×1; neighbours 4 O at 1.84–1.86 Å
Ga ×1; neighbours 4 O at 1.83–1.85 Å
Ga ×1; neighbours 4 O at 1.84 Å
O ×1; neighbours 1 Ga at 1.86 Å, 1 Cr at 1.90 Å, 2 Li at 1.91–1.96 Å
O ×1; neighbours 1 Ga at 1.85 Å, 1 Cr at 1.87 Å, 2 Li at 1.95–1.98 Å
O ×1; neighbours 2 Ga at 1.84 Å, 2 Li at 1.95 Å
O ×1; neighbours 2 Ga at 1.84 Å, 2 Li at 1.97 Å
O ×1; neighbours 2 Ga at 1.85 Å, 2 Li at 1.96–1.98 Å
O ×1; neighbours 1 Ga at 1.83 Å, 1 Cr at 1.89 Å, 2 Li at 1.98–2.00 Å
O ×1; neighbours 2 Ga at 1.84 Å, 2 Li at 1.96–1.98 Å
O ×1; neighbours 1 Ga at 1.85 Å, 1 Cr at 1.88 Å, 2 Li at 1.98–2.04 Å
Volume 171.2 Å³ per formula unit, formation energy -835 kcal/mol

Mo3Se4S2
Space group P-6m2 (No. 187), 9 atoms in the conventional cell
Cell: a = 3.231 Å, c = 27.667 Å
Mo ×2; neighbours 6 Se at 2.51 Å
Mo ×1; neighbours 6 S at 2.42 Å
Se ×2; neighbours 3 Mo at 2.51 Å
Se ×2; neighbours 3 Mo at 2.51 Å
S ×2; neighbours 3 Mo at 2.42 Å
Volume 250.2 Å³ per formula unit, formation energy -164 kcal/mol

TiSn4N4
Space group C2/c (No. 15), 36 atoms in the conventional cell
Cell: a = 10.215 Å, b = 7.500 Å, c = 9.688 Å, β = 121.81 °
Ti ×4; neighbours 4 N at 1.93–1.95 Å
Sn ×8; neighbours 4 N at 2.26–2.96 Å
Sn ×8; neighbours 3 N at 2.19–2.37 Å
N ×8; neighbours 1 Ti at 1.95 Å, 4 Sn at 2.21–2.96 Å
N ×8; neighbours 1 Ti at 1.93 Å, 3 Sn at 2.19–2.29 Å
Volume 157.7 Å³ per formula unit, formation energy -6 kcal/mol

Mg2WTeO6
Space group P1 (No. 1), 10 atoms in the conventional cell
Cell: a = 5.456 Å, b = 5.463 Å, c = 5.765 Å, α = 110.96 °, β = 91.64 °, γ = 106.98 °
Mg ×1; neighbours 5 O at 2.00–2.12 Å
Mg ×1; neighbours 5 O at 1.97–2.13 Å
Te ×1; neighbours 2 O at 1.92–1.97 Å
W ×1; neighbours 5 O at 1.78–2.01 Å
O ×1; neighbours 1 Te at 1.97 Å, 1 W at 2.01 Å, 1 Mg at 2.12 Å
O ×1; neighbours 1 W at 1.87 Å, 2 Mg at 2.00–2.02 Å
O ×1; neighbours 1 W at 1.78 Å, 1 Mg at 2.04 Å
O ×1; neighbours 1 W at 1.91 Å, 2 Mg at 1.97–2.05 Å
O ×1; neighbours 1 W at 1.88 Å, 2 Mg at 2.04–2.08 Å
O ×1; neighbours 1 Te at 1.92 Å, 2 Mg at 2.00–2.13 Å
Volume 151.7 Å³ per formula unit, formation energy -481 kcal/mol

HoCr2O6
Space group P2_1 (No. 4), 18 atoms in the conventional cell
Cell: a = 5.782 Å, b = 5.194 Å, c = 7.036 Å, β = 90.65 °
Ho ×2; neighbours 8 O at 2.25–2.44 Å
Cr ×2; neighbours 5 O at 1.74–1.94 Å
Cr ×2; neighbours 5 O at 1.69–1.95 Å
O ×2; neighbours 2 Cr at 1.84–1.91 Å, 1 Ho at 2.27 Å
O ×2; neighbours 2 Cr at 1.77–1.88 Å, 1 Ho at 2.36 Å
O ×2; neighbours 2 Cr at 1.69–1.95 Å, 1 Ho at 2.44 Å
O ×2; neighbours 1 Cr at 1.74 Å, 2 Ho at 2.32–2.36 Å
O ×2; neighbours 1 Cr at 1.75 Å, 2 Ho at 2.35 Å
O ×2; neighbours 2 Cr at 1.83–1.94 Å, 1 Ho at 2.25 Å
Volume 105.6 Å³ per formula unit, formation energy -484 kcal/mol

AlH12N3O15
Space group Ia-3 (No. 206), 248 atoms in the conventional cell
Cell: a = 13.607 Å
Al ×8; neighbours 6 O at 1.88 Å
H ×48; neighbours 1 O at 0.98 Å
H ×48; neighbours 1 O at 0.98 Å
N ×24; neighbours 3 O at 1.22–1.26 Å
O ×48; neighbours 2 H at 0.98 Å, 1 Al at 1.88 Å
O ×48; neighbours 1 N at 1.26 Å
O ×24; neighbours 1 N at 1.22 Å
Volume 314.9 Å³ per formula unit, formation energy -732 kcal/mol

CuH8N2O2F4
Space group P2_1/c (No. 14), 34 atoms in the conventional cell
Cell: a = 7.857 Å, b = 5.882 Å, c = 5.763 Å, β = 95.07 °
Cu ×2; neighbours 6 F at 1.90–2.30 Å
H ×4; neighbours 1 N at 1.04 Å
H ×4; neighbours 1 N at 1.04 Å
H ×4; neighbours 1 N at 1.02 Å
H ×4; neighbours 1 O at 0.99 Å
N ×4; neighbours 3 H at 1.02 Å, 1 O at 1.41 Å
O ×4; neighbours 1 H at 0.99 Å, 1 N at 1.41 Å
F ×4; neighbours 2 Cu at 1.90–2.30 Å
F ×4; neighbours 1 Cu at 1.94 Å
Volume 132.6 Å³ per formula unit, formation energy -393 kcal/mol

Eu3Ga5O12
Space group Ia-3d (No. 230), 160 atoms in the conventional cell
Cell: a = 12.357 Å
Eu ×24; neighbours 8 O at 2.37–2.47 Å
Ga ×24; neighbours 4 O at 1.85 Å
Ga ×16; neighbours 6 O at 1.99 Å
O ×96; neighbours 2 Ga at 1.85–1.99 Å, 2 Eu at 2.37–2.47 Å
Volume 235.8 Å³ per formula unit, formation energy -1286 kcal/mol